## Relaxed crystal structures (computed, machine-learned potential, ±0.03 eV per atom)

Li2CoAlO4
Space group P2_1/c (No. 14), 32 atoms in the conventional cell
Cell: a = 4.994 Å, b = 10.722 Å, c = 7.991 Å, β = 128.49 °
Li ×4 at 0.1887 0.8313 0.5021; neighbours 4 O at 1.94–1.99 Å
Li ×4 at 0.5493 0.0892 0.7493; neighbours 4 O at 1.92–2.08 Å
Al ×4 at 0.6830 0.6645 0.5005; neighbours 4 O at 1.76 Å
Co ×4 at 0.0662 0.4159 0.7524; neighbours 4 O at 1.83–1.89 Å
O ×4 at 0.6808 0.3393 0.5107; neighbours 1 Al at 1.76 Å, 1 Co at 1.87 Å, 2 Li at 1.92–1.97 Å
O ×4 at 0.8028 0.8222 0.5143; neighbours 1 Al at 1.77 Å, 1 Co at 1.84 Å, 2 Li at 1.95–1.99 Å
O ×4 at 0.9810 0.0860 0.7643; neighbours 1 Al at 1.77 Å, 1 Co at 1.83 Å, 2 Li at 1.95–2.08 Å
O ×4 at 0.4240 0.4055 0.7332; neighbours 1 Al at 1.76 Å, 1 Co at 1.89 Å, 2 Li at 1.94–1.97 Å
Volume 83.7 Å³ per formula unit, formation energy −18.40 eV per formula unit

Li3CoAlO4
Space group I4_1/a (No. 88), 144 atoms in the conventional cell, origin choice 2
Cell: a = 10.518 Å, c = 13.230 Å
Li ×16 at 0.6665 0.2388 0.3149; neighbours 4 O at 1.93–2.02 Å
Li ×16 at 0.4985 0.3963 0.6780; neighbours 4 O at 1.89–2.09 Å
Li ×16 at 0.5018 0.3988 0.9447; neighbours 4 O at 1.87–2.15 Å
Al ×16 at 0.4842 0.5715 0.8078; neighbours 4 O at 1.75–1.78 Å
Co ×16 at 0.2401 0.5097 0.5629; neighbours 4 O at 1.98–2.05 Å
O ×16 at 0.3405 0.6574 0.8056; neighbours 1 Al at 1.76 Å, 3 Li at 1.89–2.02 Å, 1 Co at 2.05 Å
O ×16 at 0.4183 0.4159 0.8115; neighbours 1 Al at 1.78 Å, 3 Li at 1.87–1.98 Å, 1 Co at 2.03 Å
O ×16 at 0.4315 0.4107 0.0786; neighbours 1 Al at 1.76 Å, 3 Li at 1.89–2.15 Å, 1 Co at 2.00 Å
O ×16 at 0.0746 0.0783 0.1967; neighbours 1 Al at 1.75 Å, 3 Li at 1.95–2.09 Å, 1 Co at 1.98 Å
Volume 91.5 Å³ per formula unit, formation energy −20.72 eV per formula unit

Li2CoAlO4
Space group Pc (No. 7), 16 atoms in the conventional cell
Cell: a = 4.920 Å, b = 5.388 Å, c = 7.932 Å, β = 127.99 °
Li ×2 at 0.2573 0.3354 0.7534; neighbours 4 O at 1.96–1.98 Å
Li ×2 at 0.5072 0.8298 0.0039; neighbours 4 O at 1.94–2.00 Å
Al ×2 at 0.7507 0.6716 0.7535; neighbours 4 O at 1.76 Å
Co ×2 at 0.9998 0.1663 0.9981; neighbours 4 O at 1.85–1.88 Å
O ×2 at 0.3801 0.6799 0.7413; neighbours 1 Al at 1.77 Å, 1 Co at 1.86 Å, 2 Li at 1.94–1.97 Å
O ×2 at 0.6431 0.1798 0.0216; neighbours 1 Al at 1.76 Å, 1 Co at 1.88 Å, 2 Li at 1.97 Å
O ×2 at 0.0831 0.1646 0.4854; neighbours 1 Al at 1.77 Å, 1 Co at 1.85 Å, 2 Li at 1.96–2.00 Å
O ×2 at 0.8673 0.6407 0.2657; neighbours 1 Al at 1.76 Å, 1 Co at 1.85 Å, 2 Li at 1.98 Å
Volume 82.9 Å³ per formula unit, formation energy −18.45 eV per formula unit